# Mixtures of solids and their lowest-energy products at 0 K (calculated, from a machine-learned potential)

4 MgO + 2 NiO = Mg3NiO4 + MgNiO2
Formation energies (eV): MgO -6.257; NiO -2.459; Mg3NiO4 -21.333; MgNiO2 -8.786.
ΔE = 1×(-21.333) + 1×(-8.786) − 4×(-6.257) − 2×(-2.459) ≈ -0.17 ± 0.2 eV

2 ReF7 + 7 Co = 2 Re + 7 CoF2
Formation energies (eV): ReF7 -15.410; Co 0.000; Re 0.000; CoF2 -6.976.
ΔE = 2×(0.000) + 7×(-6.976) − 2×(-15.410) − 7×(0.000) ≈ -18.01 ± 0.5 eV

3 MgO + 3 Pr = Mg3Pr + Pr2O3
Formation energies (eV): MgO -6.257; Pr 0.000; Mg3Pr -0.571; Pr2O3 -18.634.
ΔE = 1×(-0.571) + 1×(-18.634) − 3×(-6.257) − 3×(0.000) ≈ -0.43 ± 0.18 eV

3 NiCl2 + 2 Lu = 3 Ni + 2 LuCl3
Formation energies (eV): NiCl2 -3.24; Lu 0.00; Ni 0.00; LuCl3 -9.88.
ΔE = 3×(0.00) + 2×(-9.88) − 3×(-3.24) − 2×(0.00) = -10.04 ± 0.2 eV

BeCl2 + TlCl3: no products of lower energy found

8 AsF5 + 20 Ni = 2 AsF3 + 3 NiAs2 + 17 NiF2
Formation energies (eV): AsF5 -13.223; Ni 0.000; AsF3 -9.006; NiAs2 -0.933; NiF2 -6.840.
ΔE = 2×(-9.006) + 3×(-0.933) + 17×(-6.840) − 8×(-13.223) − 20×(0.000) ≈ -31.31 ± 0.8 eV

CeCl3 + BCl3: no products of lower energy found

SiBr4 + CaBr2: no products of lower energy found

# Isostructural Mg2Z3O8, Z = Cr, Fe, Co and Ni, P6_3mc (No. 186) (±0.7 kcal/mol per atom)

| compound | a (Å) | c (Å) | volume per formula unit (Å³) | Z–O distance (Å) | formation energy from the elements (kcal/mol) |
| --- | --- | --- | --- | --- | --- |
| Mg2Cr3O8 | 5.753 | 9.316 | 133.5 | 1.85 | -705 |
| Mg2Fe3O8 | 5.696 | 9.216 | 129.5 | 1.84 | -548 |
| Mg2Co3O8 | 5.652 | 9.193 | 127.2 | 1.82 | -493 |
| Mg2Ni3O8 | 5.668 | 9.073 | 126.2 | 1.85 | -449 |